Relaxed crystal structures (calculated, machine-learned potential, ±1.2 kcal/mol per atom)

TbPt2Cd
Space group Fm-3m (No. 225), 16 atoms in the conventional cell
Cell: a = 6.699 Å
Tb ×4 at 0.5000 0.0000 0.5000; neighbours 8 Pt at 2.90 Å, 6 Cd at 3.35 Å, 12 Tb at 4.74 Å
Cd ×4 at 0.0000 0.5000 0.0000; neighbours 8 Pt at 2.90 Å, 6 Tb at 3.35 Å
Pt ×8 at 0.7500 0.2500 0.2500; neighbours 4 Cd at 2.90 Å, 4 Tb at 2.90 Å, 6 Pt at 3.35 Å
Volume 75.2 Å³ per formula unit, formation energy -74 kcal/mol

MgSiO3
Space group Pbca (No. 61), 80 atoms in the conventional cell
Cell: a = 5.437 Å, b = 19.428 Å, c = 8.075 Å
Mg ×8 at 0.9630 0.1178 0.0577; neighbours 5 O at 1.96–2.17 Å
Mg ×8 at 0.9627 0.1323 0.5571; neighbours 5 O at 1.95–2.16 Å
Si ×8 at 0.2501 0.7417 0.6506; neighbours 4 O at 1.59–1.69 Å
Si ×8 at 0.2455 0.5084 0.1502; neighbours 4 O at 1.59–1.69 Å
O ×8 at 0.2555 0.9278 0.1186; neighbours 1 Si at 1.59 Å, 2 Mg at 1.99–2.05 Å
O ×8 at 0.0039 0.5377 0.2572; neighbours 2 Si at 1.67–1.69 Å, 1 Mg at 2.17 Å
O ×8 at 0.7419 0.1953 0.0133; neighbours 1 Si at 1.60 Å, 2 Mg at 1.96–2.03 Å
O ×8 at 0.2515 0.6775 0.1199; neighbours 1 Si at 1.59 Å, 2 Mg at 2.00–2.04 Å
O ×8 at 0.4898 0.2875 0.2591; neighbours 2 Si at 1.67–1.69 Å, 1 Mg at 2.16 Å
O ×8 at 0.7431 0.4451 0.0135; neighbours 1 Si at 1.60 Å, 2 Mg at 1.95–2.04 Å
Volume 53.3 Å³ per formula unit, formation energy -357 kcal/mol